# Relaxed crystal structures (calculated, ±0.7 kcal/mol per atom)

Li5Ni2V3O10
Space group P-1 (No. 2), 20 atoms in the conventional cell
Cell: a = 5.020 Å, b = 5.798 Å, c = 6.537 Å, α = 102.71 °, β = 97.98 °, γ = 108.10 °
Li ×2 at 0.7221 0.4003 0.8929; neighbours 6 O at 2.03–2.15 Å
Li ×2 at 0.9003 0.7904 0.2980; neighbours 6 O at 2.01–2.22 Å
Li ×1 at 0.5000 0.5000 0.5000; neighbours 6 O at 2.02–2.12 Å
V ×1 at 0.5000 0.0000 0.5000; neighbours 6 O at 1.96–2.10 Å
V ×2 at 0.6834 0.8754 0.8929; neighbours 6 O at 1.74–2.06 Å
Ni ×2 at 0.0860 0.6951 0.6929; neighbours 6 O at 2.01–2.11 Å
O ×2 at 0.7851 0.8579 0.6162; neighbours 2 V at 1.94–2.00 Å, 3 Li at 2.02–2.22 Å, 1 Ni at 2.08 Å
O ×2 at 0.5871 0.9517 0.1915; neighbours 3 V at 2.01–2.10 Å, 2 Li at 2.04–2.17 Å, 1 Ni at 2.08 Å
O ×2 at 0.4191 0.5768 0.8134; neighbours 1 V at 1.74 Å, 1 Ni at 2.11 Å, 4 Li at 2.12–2.15 Å
O ×2 at 0.9976 0.2264 0.0068; neighbours 2 V at 1.95–2.05 Å, 1 Ni at 2.05 Å, 3 Li at 2.08–2.11 Å
O ×2 at 0.2035 0.6624 0.4085; neighbours 1 V at 1.96 Å, 3 Li at 2.01–2.08 Å, 2 Ni at 2.01 Å
Volume 172.0 Å³ per formula unit, formation energy -1030 kcal/mol

LiNiVO4
Space group Cmcm (No. 63), 28 atoms in the conventional cell
Cell: a = 5.553 Å, b = 8.509 Å, c = 6.142 Å
Li ×4 at 0.0000 0.3371 0.7500; neighbours 4 O at 1.90–2.07 Å
V ×4 at 0.0000 0.6468 0.7500; neighbours 4 O at 1.68–1.76 Å
Ni ×4 at 0.5000 0.5000 0.5000; neighbours 6 O at 2.03–2.08 Å
O ×8 at 0.0000 0.2383 0.0279; neighbours 1 V at 1.68 Å, 1 Li at 1.90 Å, 1 Ni at 2.03 Å
O ×8 at 0.7520 0.4819 0.2500; neighbours 1 V at 1.76 Å, 1 Li at 2.07 Å, 2 Ni at 2.08 Å
Volume 72.6 Å³ per formula unit, formation energy -345 kcal/mol

Li3NiV2O6
Space group P1 (No. 1), 12 atoms in the conventional cell
Cell: a = 2.918 Å, b = 5.883 Å, c = 6.451 Å, α = 76.02 °, β = 77.09 °, γ = 89.56 °
Li ×1 at 0.9958 0.9874 0.0022; neighbours 6 O at 2.02–2.17 Å
Li ×1 at 0.6615 0.3425 0.6684; neighbours 6 O at 2.02–2.21 Å
Li ×1 at 0.3363 0.6632 0.3276; neighbours 6 O at 2.06–2.20 Å
V ×1 at 0.6756 0.8276 0.6705; neighbours 6 O at 1.94–2.06 Å
V ×1 at 0.3330 0.1724 0.3242; neighbours 6 O at 1.81–2.00 Å
Ni ×1 at 0.9965 0.5065 0.0017; neighbours 6 O at 2.03–2.09 Å
O ×1 at 0.1607 0.5970 0.6656; neighbours 2 V at 1.95–2.04 Å, 1 Ni at 2.05 Å, 3 Li at 2.06–2.09 Å
O ×1 at 0.8312 0.9364 0.3405; neighbours 3 V at 1.99–2.02 Å, 3 Li at 2.07–2.20 Å
O ×1 at 0.8286 0.3953 0.3380; neighbours 2 V at 1.97–1.99 Å, 3 Li at 2.02–2.15 Å, 1 Ni at 2.05 Å
O ×1 at 0.4882 0.2466 0.0271; neighbours 1 V at 1.81 Å, 2 Ni at 2.09 Å, 3 Li at 2.13–2.19 Å
O ×1 at 0.4986 0.7499 0.9881; neighbours 1 V at 1.94 Å, 3 Li at 2.02–2.07 Å, 2 Ni at 2.03 Å
O ×1 at 0.1941 0.0752 0.6461; neighbours 3 V at 1.96–2.06 Å, 3 Li at 2.14–2.21 Å
Volume 104.6 Å³ per formula unit, formation energy -631 kcal/mol

Li2NiVO4
Space group P2/m (No. 10), 8 atoms in the conventional cell
Cell: a = 4.976 Å, b = 2.920 Å, c = 5.013 Å, β = 108.40 °
Li ×1 at 0.5000 0.0000 0.0000; neighbours 6 O at 2.14–2.19 Å
Li ×1 at 0.0000 0.5000 0.0000; neighbours 6 O at 2.02–2.10 Å
V ×1 at 0.0000 0.0000 0.5000; neighbours 6 O at 1.86–2.00 Å
Ni ×1 at 0.5000 0.5000 0.5000; neighbours 6 O at 2.04 Å
O ×2 at 0.2347 0.0000 0.2762; neighbours 1 V at 1.86 Å, 2 Ni at 2.05 Å, 3 Li at 2.10–2.19 Å
O ×2 at 0.7683 0.5000 0.2651; neighbours 2 V at 2.00 Å, 3 Li at 2.02–2.14 Å, 1 Ni at 2.04 Å
Volume 69.1 Å³ per formula unit, formation energy -400 kcal/mol